# Coordination of K by I alone, 192 crystal sites (computed, machine-learned potential)

neighbours  share
12          46%
6           20%
8           15%
9           12%
7           4%
10          2%
other       1%

---

# Lowest-energy products of mixtures of solids, 0 K

KI + RhI3: no products of lower energy found
Gd2S3 + MnS: no products of lower energy found
Gd2Te3 + 6 Cs = 2 Gd + 3 Cs2Te   -65 ± 10 kcal/mol
CoCl2 + CaCl2: no products of lower energy found
PdS + Ho2S3: no products of lower energy found
Gd2O3 + La: no products of lower energy found
La2S3 + Ni: no products of lower energy found
UN2 + Pr = PrUN2   -51 ± 8 kcal/mol

---

# Bond lengths by coordination number

- K–I: neighbours 8, average length, median 3.73 Å, average length, middle 80% 3.60–3.75 Å, crystals 13, example KSm2I5
- Rb–I: neighbours 8, average length, median 3.82 Å, average length, middle 80% 3.76–3.87 Å, crystals 11, example Rb3Bi2I9
- Cs–I: neighbours 8, average length, median 3.89 Å, average length, middle 80% 3.82–4.03 Å, crystals 23, example Cs2CdI4

---

# KIO3 polymorphs (±3 kJ/mol)

A) Cm, 86.8 Å³ per formula unit, relative energy 0.0 kJ/mol
   K: 8 to 11 O at 2.68–3.52 Å
   I: 3 O at 1.80 Å
   O: 1 I at 1.80 Å, 2 to 4 K at 2.68–3.52 Å

B) R3c, 87.1 Å³ per formula unit, relative energy 0.9 kJ/mol
   K: 12 O at 2.80–3.55 Å
   I: 3 O at 1.81 Å
   O: 1 I at 1.81 Å, 4 K at 2.80–3.55 Å

C) R3m, 87.5 Å³ per formula unit, relative energy 4.3 kJ/mol
   K: 12 O at 2.92–3.49 Å
   I: 3 O at 1.81 Å
   O: 1 I at 1.81 Å, 4 K at 2.92–3.49 Å

D) R3m, 87.7 Å³ per formula unit, relative energy 4.3 kJ/mol
   K: 12 O at 2.92–3.51 Å
   I: 3 O at 1.81 Å
   O: 1 I at 1.81 Å, 4 K at 2.92–3.51 Å

E) R3, 87.0 Å³ per formula unit, relative energy 0.3 kJ/mol
   K: 9 to 12 O at 2.73–3.42 Å
   I: 3 O at 1.80 Å
   O: 1 I at 1.80 Å, 3 to 4 K at 2.73–3.42 Å

F) C2, 87.1 Å³ per formula unit, relative energy 2.8 kJ/mol
   K: 8 to 12 O at 2.73–3.51 Å
   I: 3 O at 1.81 Å
   O: 1 I at 1.81 Å, 3 to 4 K at 2.73–3.51 Å

---

# Bond lengths by coordination number

bond	neighbours	average length, median (Å)	average length, middle 80% (Å)	crystals	example
K(I)–I	6	3.25	3.23–3.49	15	Cs2KAlI6
K(I)–I	12	4.24	4.10–4.40	17	K2NaScI6

---

# Solid-state reactions, energies at 0 K

2 KI + MgTe ⟶ K2Te + MgI2   154 ± 17 kJ/mol
2 CdO + HfI4 ⟶ 2 CdI2 + HfO2   -523 ± 14 kJ/mol
Zn3N2 + Ga2Te3 ⟶ 3 ZnTe + 2 GaN   -395 ± 30 kJ/mol
3 K2Te + 2 NdBr3 ⟶ 6 KBr + Nd2Te3   -440 ± 50 kJ/mol
Li3N + ScCl3 ⟶ 3 LiCl + ScN   -523 ± 30 kJ/mol
Na2S + MgTe ⟶ Na2Te + MgS   -79 ± 14 kJ/mol

---

# KHI2O6 polymorphs (±6 kJ/mol)

a) P2_1/c, 151.7 Å³ per formula unit, energy above the lowest 0.0 kJ/mol
   K: 8 O at 2.66–3.02 Å
   H: 1 O at 0.99 Å
   I: 3 to 4 O at 1.78–2.44 Å
   O: 1 to 2 I at 1.78–2.44 Å, 1 to 2 K at 2.66–3.02 Å, 0 to 1 H at 0.99 Å
b) Pca2_1, 153.8 Å³ per formula unit, energy above the lowest 1.1 kJ/mol
   K: 9 O at 2.67–3.29 Å
   H: 1 O at 1.01 Å
   I: 3 O at 1.78–1.89 Å
   O: 1 I at 1.78–1.89 Å, 1 to 2 K at 2.67–3.29 Å, 0 to 1 H at 1.01 Å
c) Pc, 153.4 Å³ per formula unit, energy above the lowest 2.4 kJ/mol
   K: 9 O at 2.69–3.15 Å
   H: 1 O at 1.01–1.03 Å
   I: 3 O at 1.78–1.90 Å
   O: 1 I at 1.78–1.90 Å, 1 to 2 K at 2.69–3.15 Å, 0 to 1 H at 1.01–1.03 Å

---

# Lowest-energy products of mixtures of solids, 0 K

KI + Zr: no products of lower energy found
MoCl6 + 2 Er ⟶ Mo + 2 ErCl3   -339 ± 4 kcal/mol
DyF3 + In: no products of lower energy found
PtO2 + Os ⟶ Pt + OsO2   -29 ± 1.8 kcal/mol

---

# Solid-state reactions, energies at 0 K

2 KI + ZnTe ⟶ K2Te + ZnI2   51 ± 4 kcal/mol
3 CaO + 2 YF3 ⟶ 3 CaF2 + Y2O3   -59 ± 5 kcal/mol
3 Ag2O + Y2S3 ⟶ 3 Ag2S + Y2O3   -175 ± 7 kcal/mol
3 K2S + La2Se3 ⟶ 3 K2Se + La2S3   -27 ± 10 kcal/mol
K2S + BeBr2 ⟶ 2 KBr + BeS   -75 ± 3 kcal/mol
3 AgBr + YN ⟶ Ag3N + YBr3   33 ± 6 kcal/mol
2 AlI3 + Y2Te3 ⟶ Al2Te3 + 2 YI3   -28 ± 9 kcal/mol
2 BaS + ZrCl4 ⟶ 2 BaCl2 + ZrS2   -72 ± 5 kcal/mol

---

# KMgNiIO6 polymorphs (±7 meV/atom)

1) P312, 132.3 Å³ per formula unit, relative energy 138 meV/atom; a = 5.335 Å, c = 5.365 Å
   K (0.000, 0.000, 0.000): 6 O at 2.61 Å
   Mg (0.667, 0.333, 0.000): 6 O at 2.14 Å
   Ni (0.333, 0.667, 0.500): 6 O at 2.13 Å
   I (0.667, 0.333, 0.500): 6 O at 1.88 Å
   O (0.413, 0.035, 0.714): 1 I at 1.88 Å, 1 Ni at 2.13 Å, 1 Mg at 2.14 Å, 1 K at 2.61 Å
2) P312, 148.7 Å³ per formula unit, relative energy 0 meV/atom; a = 5.174 Å, c = 6.414 Å
   K (0.333, 0.667, 0.000): 6 O at 2.83 Å
   Mg (0.333, 0.667, 0.500): 6 O at 2.07 Å
   Ni (0.667, 0.333, 0.500): 6 O at 2.08 Å
   I (0.000, 0.000, 0.500): 6 O at 1.88 Å
   O (0.695, 0.696, 0.660): 1 I at 1.88 Å, 1 Mg at 2.07 Å, 1 Ni at 2.08 Å, 1 K at 2.83 Å
3) P312, 120.6 Å³ per formula unit, relative energy 222 meV/atom; a = 5.220 Å, c = 5.105 Å
   K (0.667, 0.333, 0.000): 12 O at 2.51–3.48 Å
   Mg (0.000, 0.000, 0.000): 6 O at 2.22 Å
   Ni (0.000, 0.000, 0.500): 6 O at 2.02 Å
   I (0.333, 0.667, 0.500): 6 O at 1.89 Å
   O (0.068, 0.351, 0.718): 1 I at 1.89 Å, 1 Ni at 2.02 Å, 1 Mg at 2.22 Å, 2 K at 2.51–3.48 Å